## RbTh3F13 polymorphs (calculated, ±7 meV/atom)

a) Pmc2_1, 258.2 Å³ per formula unit, relative energy 0 meV/atom; a = 8.112 Å, b = 7.393 Å, c = 8.612 Å
   Rb: 11 F at 2.79–3.38 Å
   Th: 9 F at 2.28–2.46 Å
   F: 2 to 3 Th at 2.28–2.46 Å, 0 to 2 Rb at 2.79–3.38 Å
b) Pmc2_1, 238.3 Å³ per formula unit, relative energy 79 meV/atom; a = 7.951 Å, b = 7.013 Å, c = 8.547 Å
   Rb: 14 F at 2.77–3.54 Å
   Th: 9 to 12 F at 2.28–3.13 Å
   F: 2 to 4 Th at 2.28–3.13 Å, 0 to 2 Rb at 2.77–3.54 Å


## Relaxed crystal structures (±0.04 eV per atom)

### Rb2ThSi6O15
Space group P-1 (No. 2), 96 atoms in the conventional cell
Cell: a = 7.297 Å, b = 12.133 Å, c = 17.453 Å, α = 99.19 °, β = 90.95 °, γ = 106.32 °
Rb ×2 at 0.1388 0.8251 0.4660; neighbours 9 O at 2.75–3.72 Å
Rb ×2 at 0.2075 0.8801 0.9870; neighbours 10 O at 2.85–3.73 Å
Rb ×2 at 0.1177 0.7072 0.2491; neighbours 8 O at 2.94–3.39 Å
Rb ×2 at 0.1055 0.7408 0.7595; neighbours 9 O at 3.01–3.76 Å
Th ×2 at 0.6251 0.7582 0.8902; neighbours 7 O at 2.29–2.85 Å
Th ×2 at 0.6025 0.7213 0.3641; neighbours 7 O at 2.27–3.23 Å
Si ×2 at 0.3425 0.1668 0.9028; neighbours 4 O at 1.59–1.63 Å
Si ×2 at 0.5400 0.9976 0.8098; neighbours 4 O at 1.59–1.64 Å
Si ×2 at 0.9534 0.0110 0.8307; neighbours 4 O at 1.59–1.63 Å
Si ×2 at 0.4382 0.9904 0.6391; neighbours 4 O at 1.59–1.64 Å
Si ×2 at 0.6934 0.8592 0.5704; neighbours 4 O at 1.58–1.63 Å
Si ×2 at 0.0562 0.0184 0.6650; neighbours 4 O at 1.59–1.63 Å
Si ×2 at 0.5775 0.6594 0.6709; neighbours 4 O at 1.59–1.64 Å
Si ×2 at 0.1936 0.5115 0.6032; neighbours 4 O at 1.59–1.64 Å
Si ×2 at 0.7721 0.4813 0.5779; neighbours 4 O at 1.59–1.63 Å
Si ×2 at 0.4443 0.3981 0.8436; neighbours 4 O at 1.58–1.64 Å
Si ×2 at 0.1849 0.5295 0.9014; neighbours 4 O at 1.59–1.64 Å
Si ×2 at 0.8074 0.5573 0.9360; neighbours 4 O at 1.59–1.64 Å
O ×2 at 0.4459 0.1018 0.8359; neighbours 2 Si at 1.61 Å
O ×2 at 0.3861 0.1407 0.9866; neighbours 1 Si at 1.59 Å, 1 Th at 2.31 Å, 2 Rb at 3.06–3.08 Å
O ×2 at 0.1145 0.1239 0.8771; neighbours 2 Si at 1.62 Å, 1 Rb at 3.36 Å
O ×2 at 0.4808 0.8944 0.8584; neighbours 1 Si at 1.59 Å, 1 Th at 2.32 Å, 3 Rb at 3.02–3.73 Å
O ×2 at 0.7711 0.0609 0.8183; neighbours 2 Si at 1.63 Å, 2 Rb at 3.13–3.35 Å
O ×2 at 0.4744 0.9450 0.7191; neighbours 2 Si at 1.62 Å, 1 Rb at 3.28 Å
O ×2 at 0.9031 0.9051 0.8773; neighbours 1 Si at 1.59 Å, 1 Th at 2.34 Å, 3 Rb at 3.02–3.51 Å
O ×2 at 0.0212 0.9672 0.7458; neighbours 2 Si at 1.63 Å, 1 Rb at 3.02 Å
O ×2 at 0.5342 0.1260 0.6422; neighbours 1 Si at 1.59 Å, 1 Th at 2.35 Å, 2 Rb at 3.05–3.14 Å
O ×2 at 0.2064 0.9560 0.6214; neighbours 2 Si at 1.63 Å, 2 Rb at 2.87–3.76 Å
O ×2 at 0.5030 0.9047 0.5700; neighbours 2 Si at 1.63 Å, 2 Rb at 3.02–3.72 Å
O ×2 at 0.7349 0.8103 0.4850; neighbours 1 Si at 1.58 Å, 1 Th at 2.27 Å, 1 Rb at 2.93 Å
O ×2 at 0.6803 0.7664 0.6279; neighbours 2 Si at 1.61 Å
O ×2 at 0.8632 0.9756 0.6083; neighbours 2 Si at 1.62 Å, 1 Rb at 2.93 Å
O ×2 at 0.1302 0.1567 0.6787; neighbours 1 Si at 1.59 Å, 1 Th at 2.31 Å, 2 Rb at 2.95–3.25 Å
O ×2 at 0.3457 0.6270 0.6539; neighbours 2 Si at 1.64 Å, 1 Rb at 3.01 Å
O ×2 at 0.6332 0.5450 0.6275; neighbours 2 Si at 1.62 Å, 1 Th at 3.23 Å
O ×2 at 0.6413 0.6900 0.7611; neighbours 1 Si at 1.59 Å, 1 Th at 2.29 Å, 1 Rb at 3.27 Å
O ×2 at 0.9904 0.5423 0.6154; neighbours 2 Si at 1.63 Å, 1 Rb at 3.11 Å
O ×2 at 0.1953 0.3946 0.6329; neighbours 1 Si at 1.59 Å, 1 Th at 2.31 Å, 2 Rb at 3.22–3.28 Å
O ×2 at 0.2348 0.5005 0.5117; neighbours 2 Si at 1.61 Å
O ×2 at 0.6945 0.3479 0.5868; neighbours 1 Si at 1.59 Å, 1 Th at 2.33 Å, 2 Rb at 2.75–3.39 Å
O ×2 at 0.4229 0.3052 0.9020; neighbours 2 Si at 1.62 Å
O ×2 at 0.2430 0.4315 0.8386; neighbours 2 Si at 1.63 Å, 1 Rb at 2.94 Å
O ×2 at 0.5095 0.3542 0.7611; neighbours 1 Si at 1.58 Å, 1 Th at 2.27 Å, 1 Rb at 3.02 Å
O ×2 at 0.9554 0.5055 0.8817; neighbours 2 Si at 1.64 Å, 1 Rb at 3.08 Å
O ×2 at 0.8623 0.6954 0.9485; neighbours 1 Si at 1.59 Å, 1 Th at 2.35 Å, 1 Rb at 2.85 Å
O ×2 at 0.5990 0.5188 0.8873; neighbours 2 Si at 1.64 Å, 1 Th at 2.85 Å
O ×2 at 0.7858 0.4972 0.0122; neighbours 2 Si at 1.61 Å
O ×2 at 0.3040 0.6582 0.8934; neighbours 1 Si at 1.59 Å, 1 Th at 2.32 Å, 2 Rb at 3.16–3.18 Å
Volume 365.2 Å³ per formula unit, formation energy −77.38 eV per formula unit

### C2TeN4S2Br2
Space group C2/c (No. 15), 44 atoms in the conventional cell
Cell: a = 13.504 Å, b = 10.114 Å, c = 6.445 Å, β = 109.23 °
Te ×4 at 0.0000 0.9701 0.7500; neighbours 2 Br at 2.52 Å
C ×8 at 0.7480 0.0891 0.4555; neighbours 2 N at 1.18–1.30 Å
S ×8 at 0.5557 0.8963 0.9008; neighbours 1 N at 1.63 Å, 1 S at 2.03 Å
Br ×8 at 0.8720 0.7878 0.5785; neighbours 1 Te at 2.52 Å
N ×8 at 0.8365 0.1091 0.5580; neighbours 1 C at 1.18 Å
N ×8 at 0.6545 0.0620 0.3229; neighbours 1 C at 1.30 Å, 1 S at 1.63 Å
Volume 207.8 Å³ per formula unit, formation energy 5.35 eV per formula unit

### Co2AlS4
Space group Fd-3m (No. 227), 56 atoms in the conventional cell, origin choice 2
Cell: a = 9.588 Å
Al ×8 at 0.6250 0.6250 0.1250; neighbours 4 S at 2.27 Å
Co ×16 at 0.0000 0.7500 0.2500; neighbours 6 S at 2.29 Å
S ×32 at 0.2380 0.0120 0.5120; neighbours 1 Al at 2.27 Å, 3 Co at 2.29 Å
Volume 110.2 Å³ per formula unit, formation energy −5.11 eV per formula unit
Same arrangement of atoms: MgEr2S4, MgNi2S4, CaMo2O4, MgPr2S4


## Rb3Th polymorphs (±0.6 kcal/mol)

1) Pm-3m, 246.0 Å³ per formula unit, relative energy 0.0 kcal/mol; a = 6.266 Å
   Rb (0.000, 0.500, 0.500): 8 Rb at 4.43 Å, 4 Th at 4.43 Å
   Th (0.000, 0.000, 0.000): 12 Rb at 4.43 Å
2) Fm-3m, 246.8 Å³ per formula unit, relative energy 0.1 kcal/mol; a = 9.958 Å
   Rb (0.750, 0.250, 0.250): 4 Th at 4.31 Å, 10 Rb at 4.31–4.98 Å
   Rb (0.000, 0.000, 0.000): 8 Rb at 4.31 Å, 6 Th at 4.98 Å
   Th (0.000, 0.000, 0.500): 14 Rb at 4.31–4.98 Å


## Relaxed crystal structure (±6 kJ/mol per atom)

### Th2RhSi3
Space group Imm2 (No. 44), 12 atoms in the conventional cell
Cell: a = 4.086 Å, b = 4.192 Å, c = 14.118 Å
Th ×2 at 0.0000 0.5000 0.7476
Th ×2 at 0.5000 0.5000 0.5003
Si ×2 at 0.5000 0.5000 0.9147
Si ×2 at 0.5000 0.0000 0.6697
Si ×2 at 0.0000 0.0000 0.5825
Rh ×2 at 0.5000 0.0000 0.8349
Volume 120.9 Å³ per formula unit, formation energy -554 kJ/mol